Crystal structure (calculated, ±3 kJ/mol per atom)

### Sr2MgCu2O4
Space group P1 (No. 1), 9 atoms in the conventional cell
Cell: a = 3.396 Å, b = 3.627 Å, c = 11.377 Å, α = 98.26 °, β = 92.70 °, γ = 90.18 °
Sr ×1; neighbours 6 O at 2.39–2.69 Å
Sr ×1; neighbours 6 O at 2.54–2.67 Å
Mg ×1; neighbours 3 O at 1.92–1.99 Å
Cu ×1; neighbours 2 O at 1.83–1.85 Å
Cu ×1; neighbours 2 O at 1.81 Å
O ×1; neighbours 5 Sr at 2.39–2.55 Å
O ×1; neighbours 1 Mg at 1.92 Å, 4 Sr at 2.49–2.56 Å
O ×1; neighbours 3 Cu at 1.81–1.85 Å, 2 Sr at 2.62–2.67 Å
O ×1; neighbours 1 Cu at 1.83 Å, 2 Mg at 1.98 Å, 1 Sr at 2.69 Å
Volume 138.5 Å³ per formula unit, formation energy -1809 kJ/mol

---

Crystal structures

### Sr2MgCu2O4
Space group Imm2 (No. 44), 18 atoms in the conventional cell
Cell: a = 3.660 Å, b = 3.660 Å, c = 20.756 Å
Sr ×2 at 0.5000 0.5000 0.1993; neighbours 4 O at 2.40–2.48 Å
Sr ×2 at 0.5000 0.5000 0.9652; neighbours 4 O at 2.36–2.41 Å
Mg ×2 at 0.0000 0.0000 0.0805; neighbours 4 O at 2.04 Å
Cu ×2 at 0.0000 0.0000 0.2948; neighbours 2 O at 1.86 Å
Cu ×2 at 0.0000 0.0000 0.8717; neighbours 2 O at 1.87 Å
O ×2 at 0.5000 0.0000 0.0373; neighbours 2 Mg at 2.04 Å, 2 Sr at 2.36 Å
O ×2 at 0.0000 0.5000 0.1245; neighbours 2 Mg at 2.05 Å, 2 Sr at 2.40 Å
O ×2 at 0.0000 0.5000 0.8898; neighbours 2 Cu at 1.87 Å, 2 Sr at 2.41 Å
O ×2 at 0.0000 0.5000 0.2797; neighbours 2 Cu at 1.86 Å, 2 Sr at 2.48 Å
Volume 139.0 Å³ per formula unit, formation energy -1695 kJ/mol

### Sr2MgCu3O5
Space group Pmmm (No. 47), 11 atoms in the conventional cell
Cell: a = 3.225 Å, b = 3.874 Å, c = 11.239 Å
Sr ×2 at 0.5000 0.0000 0.1753; neighbours 8 O at 2.52–2.81 Å
Mg ×1 at 0.5000 0.0000 0.5000; neighbours 4 O at 2.11 Å
Cu ×2 at 0.0000 0.5000 0.3611; neighbours 3 O at 1.95–2.12 Å
Cu ×1 at 0.0000 0.5000 0.0000; neighbours 4 O at 1.93 Å
O ×2 at 0.0000 0.0000 0.3796; neighbours 2 Cu at 1.95 Å, 2 Mg at 2.11 Å, 2 Sr at 2.81 Å
O ×2 at 0.0000 0.5000 0.8280; neighbours 2 Cu at 1.93–2.12 Å, 4 Sr at 2.52 Å
O ×1 at 0.0000 0.0000 0.0000; neighbours 2 Cu at 1.94 Å, 4 Sr at 2.55 Å
Volume 140.4 Å³ per formula unit, formation energy -1968 kJ/mol

### Sr2MgCuTeO6
Space group P1 (No. 1), 11 atoms in the conventional cell
Cell: a = 5.544 Å, b = 5.916 Å, c = 6.133 Å, α = 61.96 °, β = 81.62 °, γ = 63.53 °
Sr ×1 at 0.3174 0.4755 0.7699; neighbours 8 O at 2.48–3.31 Å
Sr ×1 at 0.6873 0.6005 0.1041; neighbours 7 O at 2.44–3.23 Å
Mg ×1 at 0.9584 0.2451 0.6415; neighbours 4 O at 1.93–2.09 Å
Cu ×1 at 0.0365 0.9655 0.2074; neighbours 2 O at 1.83–1.84 Å
Te ×1 at 0.5068 0.0139 0.4618; neighbours 6 O at 1.96–2.31 Å
O ×1 at 0.3079 0.9163 0.7770; neighbours 1 Mg at 1.95 Å, 1 Te at 2.04 Å, 3 Sr at 2.48–3.31 Å
O ×1 at 0.8372 0.5704 0.7084; neighbours 1 Mg at 1.96 Å, 1 Te at 2.31 Å, 3 Sr at 2.51–3.11 Å
O ×1 at 0.1656 0.3548 0.3235; neighbours 1 Te at 1.96 Å, 1 Mg at 2.09 Å, 2 Sr at 2.59–3.19 Å
O ×1 at 0.6697 0.1440 0.1219; neighbours 1 Cu at 1.84 Å, 1 Te at 2.08 Å, 3 Sr at 2.48–3.23 Å
O ×1 at 0.3750 0.8111 0.3515; neighbours 1 Cu at 1.83 Å, 1 Te at 2.03 Å, 2 Sr at 2.44–2.48 Å
O ×1 at 0.6590 0.2005 0.5688; neighbours 1 Mg at 1.93 Å, 1 Te at 2.01 Å, 2 Sr at 2.49–2.76 Å
Volume 158.4 Å³ per formula unit, formation energy -2185 kJ/mol

### TlSr2MgCu2YO7
Space group Pm (No. 6), 14 atoms in the conventional cell
Cell: a = 3.818 Å, b = 3.792 Å, c = 15.026 Å, β = 90.08 °
Sr ×1 at 0.5061 0.0000 0.7832; neighbours 9 O at 2.49–2.91 Å
Sr ×1 at 0.5244 0.0000 0.1059; neighbours 5 O at 2.41–2.79 Å
Y ×1 at 0.5000 0.0000 0.5571; neighbours 8 O at 2.26–2.64 Å
Mg ×1 at 0.4994 0.0000 0.3657; neighbours 4 O at 2.18–2.20 Å
Tl ×1 at 0.0643 0.5000 0.9478; neighbours 6 O at 2.13–3.08 Å
Cu ×1 at 0.0005 0.5000 0.6551; neighbours 5 O at 1.91–2.29 Å
Cu ×1 at 0.9999 0.5000 0.4384; neighbours 4 O at 1.90 Å
O ×1 at 0.0007 0.0000 0.6383; neighbours 2 Cu at 1.91 Å, 2 Y at 2.26 Å, 2 Sr at 2.88–2.91 Å
O ×1 at 0.5003 0.5000 0.6414; neighbours 2 Cu at 1.92 Å, 2 Y at 2.28 Å, 2 Sr at 2.85 Å
O ×1 at 0.0000 0.0000 0.4357; neighbours 2 Cu at 1.90 Å, 2 Mg at 2.18 Å, 2 Y at 2.64 Å
O ×1 at 0.4999 0.5000 0.4402; neighbours 2 Cu at 1.91 Å, 2 Mg at 2.20 Å, 2 Y at 2.58 Å
O ×1 at 0.9831 0.5000 0.8077; neighbours 1 Tl at 2.13 Å, 1 Cu at 2.29 Å, 4 Sr at 2.65–2.78 Å
O ×1 at 0.9934 0.5000 0.0904; neighbours 1 Tl at 2.16 Å, 4 Sr at 2.62–2.79 Å
O ×1 at 0.4279 0.0000 0.9474; neighbours 4 Tl at 2.35–3.08 Å, 2 Sr at 2.41–2.49 Å
Volume 217.6 Å³ per formula unit, formation energy -2668 kJ/mol

### TlSr2MgCu2YO7
Space group P1 (No. 1), 14 atoms in the conventional cell
Cell: a = 3.745 Å, b = 3.815 Å, c = 14.037 Å, α = 96.97 °, β = 97.02 °, γ = 90.01 °
Sr ×1 at 0.6246 0.5812 0.7461; neighbours 8 O at 2.54–2.98 Å
Sr ×1 at 0.4074 0.3520 0.2501; neighbours 9 O at 2.59–2.87 Å
Y ×1 at 0.5218 0.4785 0.4995; neighbours 8 O at 2.34–2.43 Å
Mg ×1 at 0.8297 0.6638 0.0873; neighbours 3 O at 1.89–2.04 Å
Tl ×1 at 0.0628 0.0510 0.9405; neighbours 3 O at 2.22–3.03 Å
Cu ×1 at 0.0773 0.0322 0.6217; neighbours 5 O at 1.88–2.41 Å
Cu ×1 at 0.9661 0.9234 0.3783; neighbours 5 O at 1.90–2.23 Å
O ×1 at 0.5714 0.0260 0.6080; neighbours 2 Cu at 1.88 Å, 2 Y at 2.42 Å, 2 Sr at 2.68–2.72 Å
O ×1 at 0.0710 0.5268 0.6087; neighbours 2 Cu at 1.91 Å, 2 Y at 2.40 Å, 2 Sr at 2.64–2.69 Å
O ×1 at 0.4765 0.9338 0.4011; neighbours 2 Cu at 1.90 Å, 2 Y at 2.34 Å, 2 Sr at 2.79–2.87 Å
O ×1 at 0.9750 0.4330 0.3980; neighbours 2 Cu at 1.92 Å, 2 Y at 2.34 Å, 2 Sr at 2.77 Å
O ×1 at 0.1981 0.1384 0.7957; neighbours 1 Tl at 2.22 Å, 1 Cu at 2.41 Å, 4 Sr at 2.54–2.98 Å
O ×1 at 0.8924 0.8825 0.2170; neighbours 1 Mg at 1.89 Å, 1 Cu at 2.23 Å, 4 Sr at 2.59–2.84 Å
O ×1 at 0.3258 0.4773 0.0625; neighbours 2 Mg at 1.99–2.04 Å, 2 Tl at 2.34–3.03 Å, 1 Sr at 2.71 Å
Volume 197.5 Å³ per formula unit, formation energy -2970 kJ/mol

### Sr2MgCu3YO7
Space group Pmm2 (No. 25), 14 atoms in the conventional cell
Cell: a = 3.395 Å, b = 3.905 Å, c = 14.377 Å
Sr ×1 at 0.5000 0.5000 0.8358; neighbours 8 O at 2.59–2.73 Å
Sr ×1 at 0.5000 0.5000 0.1050; neighbours 6 O at 2.51–2.59 Å
Y ×1 at 0.5000 0.5000 0.5721; neighbours 6 O at 2.10–2.37 Å
Mg ×1 at 0.5000 0.5000 0.3713; neighbours 4 O at 2.11 Å
Cu ×1 at 0.0000 0.0000 0.9751; neighbours 4 O at 1.92–1.95 Å
Cu ×1 at 0.0000 0.0000 0.7008; neighbours 5 O at 1.96–2.02 Å
Cu ×1 at 0.0000 0.0000 0.2586; neighbours 3 O at 1.87–2.12 Å
O ×1 at 0.5000 0.0000 0.6265; neighbours 2 Cu at 2.01 Å, 2 Y at 2.10 Å
O ×1 at 0.5000 0.0000 0.3135; neighbours 2 Cu at 1.87 Å, 2 Mg at 2.12 Å
O ×1 at 0.0000 0.0000 0.8415; neighbours 2 Cu at 1.92–2.02 Å, 4 Sr at 2.59 Å
O ×1 at 0.0000 0.0000 0.1110; neighbours 2 Cu at 1.95–2.12 Å, 4 Sr at 2.59 Å
O ×1 at 0.0000 0.5000 0.9760; neighbours 2 Cu at 1.95 Å, 4 Sr at 2.51–2.64 Å
O ×1 at 0.0000 0.5000 0.6870; neighbours 2 Cu at 1.96 Å, 2 Y at 2.37 Å, 2 Sr at 2.73 Å
O ×1 at 0.0000 0.5000 0.4590; neighbours 2 Mg at 2.11 Å, 2 Y at 2.35 Å
Volume 190.6 Å³ per formula unit, formation energy -2913 kJ/mol

### Sr2MgCu3YO7
Space group Cm (No. 8), 28 atoms in the conventional cell
Cell: a = 27.554 Å, b = 3.769 Å, c = 3.707 Å, β = 92.77 °
Sr ×2 at 0.6090 0.0000 0.5707; neighbours 8 O at 2.61–2.96 Å
Sr ×2 at 0.2729 0.5000 0.6246; neighbours 6 O at 2.43–2.95 Å
Y ×2 at 0.4814 0.0000 0.5066; neighbours 7 O at 2.22–2.54 Å
Mg ×2 at 0.3612 0.0000 0.1432; neighbours 4 O at 1.98–2.05 Å
Cu ×2 at 0.6945 0.5000 0.1085; neighbours 2 O at 1.80–1.82 Å
Cu ×2 at 0.5424 0.5000 0.0415; neighbours 5 O at 1.85–2.39 Å
Cu ×2 at 0.3958 0.5000 0.6870; neighbours 4 O at 1.89–2.02 Å
O ×2 at 0.5432 0.5000 0.5425; neighbours 2 Cu at 1.85 Å, 2 Y at 2.54 Å, 2 Sr at 2.61 Å
O ×2 at 0.4450 0.5000 0.3251; neighbours 1 Cu at 1.95 Å, 2 Y at 2.22 Å
O ×2 at 0.6291 0.5000 0.0749; neighbours 2 Cu at 1.80–2.39 Å, 4 Sr at 2.69–2.71 Å
O ×2 at 0.3431 0.5000 0.0486; neighbours 2 Mg at 1.98 Å, 1 Cu at 2.02 Å, 2 Sr at 2.43–2.95 Å
O ×2 at 0.2605 0.0000 0.1438; neighbours 1 Cu at 1.82 Å, 4 Sr at 2.60–2.73 Å
O ×2 at 0.5269 0.0000 0.0272; neighbours 2 Cu at 1.93 Å, 2 Y at 2.22–2.25 Å, 2 Sr at 2.89–2.96 Å
O ×2 at 0.3926 0.0000 0.6559; neighbours 2 Cu at 1.89 Å, 2 Mg at 2.04 Å, 1 Y at 2.54 Å
Volume 192.2 Å³ per formula unit, formation energy -3000 kJ/mol

### Sr2MgCu3YO7
Space group Cm (No. 8), 28 atoms in the conventional cell
Cell: a = 27.516 Å, b = 3.907 Å, c = 3.269 Å, β = 91.28 °
Sr ×2 at 0.5332 0.0000 0.5280; neighbours 8 O at 2.54–2.90 Å
Sr ×2 at 0.1792 0.5000 0.5572; neighbours 7 O at 2.56–2.78 Å
Y ×2 at 0.3850 0.0000 0.5274; neighbours 8 O at 2.20–2.99 Å
Mg ×2 at 0.2602 0.0000 0.5017; neighbours 6 O at 1.99–2.47 Å
Cu ×2 at 0.6047 0.5000 0.0421; neighbours 3 O at 1.96–2.27 Å
Cu ×2 at 0.4548 0.5000 0.0544; neighbours 4 O at 1.86–1.97 Å
Cu ×2 at 0.3149 0.5000 0.9903; neighbours 5 O at 1.90–2.10 Å
O ×2 at 0.3870 0.5000 0.2185; neighbours 2 Cu at 1.95–2.10 Å, 4 Y at 2.20–2.99 Å
O ×2 at 0.2734 0.5000 0.5175; neighbours 2 Cu at 1.90–2.09 Å, 2 Mg at 1.99 Å, 1 Sr at 2.60 Å
O ×2 at 0.5221 0.5000 0.0140; neighbours 2 Cu at 1.86–2.27 Å, 4 Sr at 2.54–2.59 Å
O ×2 at 0.2097 0.0000 0.0146; neighbours 2 Mg at 2.09–2.20 Å, 4 Sr at 2.59–2.78 Å
O ×2 at 0.6077 0.0000 0.0437; neighbours 2 Cu at 1.96 Å, 4 Sr at 2.56–2.62 Å
O ×2 at 0.4465 0.0000 0.0087; neighbours 2 Cu at 1.97 Å, 2 Y at 2.29–2.42 Å, 2 Sr at 2.89 Å
O ×2 at 0.3239 0.0000 0.9819; neighbours 2 Cu at 1.97 Å, 2 Y at 2.27–2.42 Å, 2 Mg at 2.33–2.47 Å
Volume 175.7 Å³ per formula unit, formation energy -2998 kJ/mol